## Relaxed crystal structures (calculated, ±6 kJ/mol per atom)

### Dy2PtZn
Space group Fm-3m (No. 225), 16 atoms in the conventional cell
Cell: a = 6.969 Å
Dy ×8 at 0.7500 0.2500 0.2500
Zn ×4 at 0.0000 0.0000 0.0000
Pt ×4 at 0.0000 0.5000 0.0000
Volume 84.6 Å³ per formula unit, formation energy -299 kJ/mol

### DyPu3
Space group I4/mmm (No. 139), 8 atoms in the conventional cell
Cell: a = 4.778 Å, c = 9.557 Å
Dy ×2 at 0.5000 0.5000 0.5000
Pu ×4 at 0.5000 0.0000 0.7500
Pu ×2 at 0.5000 0.5000 0.0000
Volume 109.1 Å³ per formula unit, formation energy 5 kJ/mol

### Rb3Dy
Space group P6_3/mmc (No. 194), 8 atoms in the conventional cell
Cell: a = 9.442 Å, c = 7.757 Å
Rb ×6 at 0.3405 0.1703 0.7500
Dy ×2 at 0.6667 0.3333 0.2500
Volume 299.5 Å³ per formula unit, formation energy 191 kJ/mol

### Rb3Dy
Space group Pm-3m (No. 221), 4 atoms in the conventional cell
Cell: a = 6.703 Å
Rb ×3 at 0.0000 0.5000 0.5000
Dy ×1 at 0.0000 0.0000 0.0000
Volume 301.1 Å³ per formula unit, formation energy 190 kJ/mol

### RbDyS2
Space group R-3m (No. 166), 12 atoms in the conventional cell
Cell: a = 4.055 Å, c = 22.637 Å
Rb ×3 at 0.3333 0.6667 0.6667
Dy ×3 at 0.6667 0.3333 0.8333
S ×6 at 0.3333 0.6667 0.8979
Volume 107.5 Å³ per formula unit, formation energy -831 kJ/mol

### DyRe2
Space group P6_3/mmc (No. 194), 12 atoms in the conventional cell
Cell: a = 5.384 Å, c = 8.775 Å
Dy ×4 at 0.3333 0.6667 0.4378
Re ×2 at 0.0000 0.0000 0.5000
Re ×6 at 0.8294 0.1706 0.2500
Volume 55.1 Å³ per formula unit, formation energy -60 kJ/mol

### Dy2Re3Si5
Space group P4/mnc (No. 128), 40 atoms in the conventional cell
Cell: a = 10.912 Å, c = 5.472 Å
Dy ×8 at 0.0779 0.2374 0.5000
Re ×8 at 0.3774 0.3536 0.5000
Re ×4 at 0.0000 0.5000 0.2500
Si ×8 at 0.1724 0.6724 0.2500
Si ×4 at 0.0000 0.0000 0.2628
Si ×8 at 0.1862 0.4715 0.5000
Volume 162.9 Å³ per formula unit, formation energy -567 kJ/mol

### DyThRe4
Space group P-3m1 (No. 164), 12 atoms in the conventional cell
Cell: a = 5.408 Å, c = 8.978 Å
Dy ×2 at 0.3333 0.6667 0.4385
Th ×2 at 0.6667 0.3333 0.9380
Re ×1 at 0.0000 0.0000 0.5000
Re ×1 at 0.0000 0.0000 0.0000
Re ×6 at 0.8301 0.1699 0.2569
Volume 113.7 Å³ per formula unit, formation energy -79 kJ/mol